Crystal structures (calculated, ±0.05 eV per atom)

MgMn4Ta4Nb4O24
Space group P2 (No. 3), 37 atoms in the conventional cell
Cell: a = 5.107 Å, b = 5.839 Å, c = 14.506 Å, β = 90.06 °
Mg ×1 at 0.0000 0.5823 0.0000; neighbours 6 O at 2.02–2.04 Å
Ta ×2 at 0.0093 0.6690 0.1847; neighbours 6 O at 1.87–2.29 Å
Ta ×2 at 0.5102 0.8490 0.3450; neighbours 6 O at 1.81–2.29 Å
Mn ×1 at 0.0000 0.1117 0.0000; neighbours 6 O at 2.12–2.33 Å
Mn ×1 at 0.5000 0.3423 0.5000; neighbours 6 O at 2.14–2.20 Å
Mn ×1 at 0.5000 0.8273 0.0000; neighbours 6 O at 2.17–2.19 Å
Mn ×1 at 0.0000 0.6795 0.5000; neighbours 6 O at 2.11–2.19 Å
Nb ×2 at 0.4880 0.3204 0.8408; neighbours 6 O at 1.81–2.36 Å
Nb ×2 at 0.9743 0.1872 0.6598; neighbours 6 O at 1.78–2.34 Å
O ×2 at 0.6525 0.1286 0.7495; neighbours 2 Nb at 1.93–2.12 Å, 1 Ta at 2.29 Å
O ×2 at 0.1620 0.3905 0.7601; neighbours 1 Ta at 2.01 Å, 2 Nb at 2.08–2.11 Å
O ×2 at 0.8369 0.8874 0.2566; neighbours 2 Ta at 1.87–2.12 Å, 1 Nb at 2.34 Å
O ×2 at 0.3429 0.6314 0.2448; neighbours 2 Ta at 1.93–2.11 Å, 1 Nb at 2.36 Å
O ×2 at 0.3458 0.1146 0.9191; neighbours 1 Nb at 1.81 Å, 2 Mn at 2.12–2.19 Å
O ×2 at 0.8459 0.3920 0.5805; neighbours 1 Nb at 1.78 Å, 2 Mn at 2.14–2.19 Å
O ×2 at 0.1447 0.8372 0.0812; neighbours 1 Ta at 1.92 Å, 1 Mg at 2.04 Å, 2 Mn at 2.12–2.17 Å
O ×2 at 0.6536 0.6280 0.4171; neighbours 1 Ta at 1.81 Å, 2 Mn at 2.16–2.20 Å
O ×2 at 0.8104 0.3887 0.9057; neighbours 1 Nb at 1.94 Å, 1 Mg at 2.02 Å, 1 Ta at 2.29 Å, 1 Mn at 2.33 Å
O ×2 at 0.3258 0.1087 0.5980; neighbours 1 Ta at 1.92 Å, 1 Nb at 2.06 Å, 1 Mn at 2.16 Å
O ×2 at 0.7060 0.5964 0.0949; neighbours 1 Mg at 2.04 Å, 1 Ta at 2.07 Å, 1 Nb at 2.11 Å, 1 Mn at 2.19 Å
O ×2 at 0.1819 0.8961 0.4026; neighbours 1 Ta at 1.89 Å, 1 Nb at 2.08 Å, 1 Mn at 2.11 Å
Volume 432.5 Å³ per formula unit, formation energy -101.92 eV per formula unit

MgMn4Ta4Nb4O24
Space group P1 (No. 1), 37 atoms in the conventional cell
Cell: a = 5.173 Å, b = 5.932 Å, c = 14.512 Å, α = 89.27 °, β = 85.10 °, γ = 89.09 °
Mg ×1 at 0.1078 0.1439 0.0456; neighbours 4 O at 1.85–1.97 Å
Ta ×1 at 0.6763 0.6731 0.8282; neighbours 6 O at 1.86–2.18 Å
Ta ×1 at 0.2076 0.8330 0.6547; neighbours 6 O at 1.81–2.37 Å
Ta ×1 at 0.3020 0.8381 0.3412; neighbours 6 O at 1.82–2.22 Å
Ta ×1 at 0.8190 0.6705 0.1702; neighbours 6 O at 1.86–2.20 Å
Mn ×1 at 0.6412 0.1539 0.9553; neighbours 4 O at 2.00–2.04 Å
Mn ×1 at 0.2558 0.3359 0.5013; neighbours 6 O at 2.13–2.23 Å
Mn ×1 at 0.2449 0.6554 0.9998; neighbours 6 O at 2.12–2.25 Å
Mn ×1 at 0.7528 0.6681 0.5005; neighbours 6 O at 2.13–2.22 Å
Nb ×1 at 0.3552 0.3587 0.1852; neighbours 6 O at 1.88–2.14 Å
Nb ×1 at 0.8086 0.1709 0.3466; neighbours 6 O at 1.79–2.36 Å
Nb ×1 at 0.6978 0.1692 0.6566; neighbours 6 O at 1.79–2.31 Å
Nb ×1 at 0.1644 0.3380 0.8190; neighbours 6 O at 1.88–2.16 Å
O ×1 at 0.1415 0.1273 0.2651; neighbours 2 Nb at 2.02–2.06 Å, 1 Ta at 2.22 Å
O ×1 at 0.6848 0.3868 0.2526; neighbours 2 Nb at 2.00–2.05 Å, 1 Ta at 2.14 Å
O ×1 at 0.8499 0.3813 0.7549; neighbours 2 Nb at 1.95–2.12 Å, 1 Ta at 2.18 Å
O ×1 at 0.3572 0.1239 0.7457; neighbours 2 Nb at 1.89–2.11 Å, 1 Ta at 2.37 Å
O ×1 at 0.8590 0.8758 0.7415; neighbours 2 Ta at 1.93–2.12 Å, 1 Nb at 2.31 Å
O ×1 at 0.3532 0.6255 0.7518; neighbours 2 Ta at 2.04–2.11 Å, 1 Nb at 2.16 Å
O ×1 at 0.1588 0.6361 0.2505; neighbours 2 Ta at 1.99–2.20 Å, 1 Nb at 2.11 Å
O ×1 at 0.6466 0.8779 0.2602; neighbours 2 Ta at 1.95–2.07 Å, 1 Nb at 2.36 Å
O ×1 at 0.4606 0.1694 0.0857; neighbours 1 Nb at 1.88 Å, 1 Mg at 1.97 Å, 1 Mn at 2.04 Å
O ×1 at 0.9234 0.3731 0.4238; neighbours 1 Nb at 1.79 Å, 2 Mn at 2.14–2.22 Å
O ×1 at 0.5797 0.3800 0.5807; neighbours 1 Nb at 1.79 Å, 2 Mn at 2.13–2.21 Å
O ×1 at 0.0250 0.1566 0.9181; neighbours 1 Nb at 1.88 Å, 1 Mg at 1.94 Å, 1 Mn at 2.01 Å
O ×1 at 0.5011 0.8640 0.9136; neighbours 1 Ta at 1.86 Å, 2 Mn at 2.00–2.14 Å
O ×1 at 0.0824 0.6218 0.5820; neighbours 1 Ta at 1.81 Å, 2 Mn at 2.17–2.21 Å
O ×1 at 0.4249 0.6273 0.4193; neighbours 1 Ta at 1.82 Å, 2 Mn at 2.16–2.23 Å
O ×1 at 0.9867 0.8632 0.0837; neighbours 1 Mg at 1.85 Å, 1 Ta at 1.86 Å, 1 Mn at 2.12 Å
O ×1 at 0.0357 0.4247 0.1042; neighbours 1 Mg at 1.90 Å, 1 Ta at 2.02 Å, 1 Nb at 2.14 Å, 1 Mn at 2.25 Å
O ×1 at 0.4654 0.1030 0.4038; neighbours 1 Nb at 1.94 Å, 1 Ta at 2.05 Å, 1 Mn at 2.20 Å
O ×1 at 0.0595 0.0995 0.5978; neighbours 1 Ta at 1.95 Å, 1 Nb at 2.03 Å, 1 Mn at 2.17 Å
O ×1 at 0.4539 0.4187 0.8992; neighbours 2 Mn at 2.03–2.24 Å, 1 Nb at 2.04 Å, 1 Ta at 2.12 Å
O ×1 at 0.9656 0.6045 0.8951; neighbours 1 Ta at 1.89 Å, 1 Nb at 2.14 Å, 1 Mn at 2.21 Å
O ×1 at 0.5449 0.8897 0.5957; neighbours 1 Ta at 1.91 Å, 1 Nb at 2.09 Å, 1 Mn at 2.13 Å
O ×1 at 0.9654 0.8957 0.4067; neighbours 1 Ta at 1.94 Å, 1 Nb at 2.03 Å, 1 Mn at 2.15 Å
O ×1 at 0.5290 0.6218 0.1043; neighbours 1 Ta at 1.87 Å, 1 Nb at 2.11 Å, 1 Mn at 2.21 Å
Volume 443.6 Å³ per formula unit, formation energy -101.40 eV per formula unit

Mg6MnNi
Space group Amm2 (No. 38), 16 atoms in the conventional cell
Cell: a = 4.808 Å, b = 6.068 Å, c = 10.526 Å
Mg ×4 at 0.5000 0.2632 0.0879; neighbours 2 Mn at 2.87–3.21 Å, 8 Mg at 2.87–3.19 Å, 2 Ni at 2.96 Å
Mg ×2 at 0.5000 0.0000 0.3342; neighbours 10 Mg at 2.98–3.04 Å, 2 Mn at 3.04 Å
Mg ×4 at 0.0000 0.7424 0.4107; neighbours 2 Ni at 2.85–3.23 Å, 8 Mg at 2.94–3.13 Å, 2 Mn at 2.96 Å
Mg ×2 at 0.0000 0.0000 0.1653; neighbours 10 Mg at 2.99–3.06 Å, 2 Ni at 3.04 Å
Mn ×2 at 0.5000 0.5000 0.3237; neighbours 2 Ni at 2.84 Å, 10 Mg at 2.87–3.21 Å
Ni ×2 at 0.0000 0.5000 0.1793; neighbours 2 Mn at 2.84 Å, 10 Mg at 2.85–3.23 Å
Volume 153.6 Å³ per formula unit, formation energy 0.68 eV per formula unit